# Relaxed crystal structure (computed, from a machine-learned potential, ±0.7 kcal/mol per atom)

### NaMg14HfO15
Space group Pmm2 (No. 25), 31 atoms in the conventional cell
Cell: a = 4.262 Å, b = 8.535 Å, c = 8.493 Å
Na ×1 at 0.0000 0.5000 0.9990; neighbours 5 O at 2.13–2.26 Å
Hf ×1 at 0.0000 0.0000 0.0008; neighbours 6 O at 2.05–2.21 Å
Mg ×1 at 0.0000 0.5000 0.5015; neighbours 5 O at 2.01–2.16 Å
Mg ×1 at 0.0000 0.0000 0.4984; neighbours 6 O at 2.04–2.13 Å
Mg ×2 at 0.5000 0.7347 0.9994; neighbours 6 O at 2.00–2.26 Å
Mg ×2 at 0.5000 0.7482 0.4993; neighbours 6 O at 2.12–2.15 Å
Mg ×1 at 0.5000 0.5000 0.7502; neighbours 4 O at 2.11–2.17 Å
Mg ×1 at 0.5000 0.0000 0.7433; neighbours 6 O at 2.07–2.18 Å
Mg ×1 at 0.5000 0.5000 0.2486; neighbours 6 O at 2.12–2.14 Å
Mg ×1 at 0.5000 0.0000 0.2559; neighbours 6 O at 2.07–2.17 Å
Mg ×2 at 0.0000 0.7477 0.7428; neighbours 5 O at 2.07–2.19 Å
Mg ×2 at 0.0000 0.7413 0.2555; neighbours 6 O at 2.06–2.21 Å
O ×1 at 0.0000 0.0000 0.7405; neighbours 5 Mg at 2.06–2.15 Å, 1 Hf at 2.21 Å
O ×1 at 0.0000 0.5000 0.2647; neighbours 5 Mg at 2.01–2.14 Å, 1 Na at 2.26 Å
O ×1 at 0.0000 0.0000 0.2586; neighbours 5 Mg at 2.04–2.21 Å, 1 Hf at 2.19 Å
O ×2 at 0.5000 0.7541 0.7507; neighbours 6 Mg at 2.10–2.17 Å
O ×2 at 0.5000 0.7506 0.2484; neighbours 6 Mg at 2.12–2.14 Å
O ×1 at 0.5000 0.5000 0.9991; neighbours 4 Mg at 2.00–2.12 Å, 2 Na at 2.13 Å
O ×1 at 0.5000 0.0000 0.0005; neighbours 2 Hf at 2.13 Å, 4 Mg at 2.17–2.26 Å
O ×1 at 0.5000 0.5000 0.4992; neighbours 6 Mg at 2.12 Å
O ×1 at 0.5000 0.0000 0.4992; neighbours 6 Mg at 2.07–2.15 Å
O ×2 at 0.0000 0.7601 0.0001; neighbours 1 Hf at 2.05 Å, 4 Mg at 2.14–2.19 Å, 1 Na at 2.22 Å
O ×2 at 0.0000 0.7533 0.4989; neighbours 6 Mg at 2.07–2.16 Å
Volume 309.0 Å³ per formula unit, formation energy -2033 kcal/mol